Crystal structures (computed, ±0.05 eV/atom)

### IrC
Space group F-43m (No. 216), 8 atoms in the conventional cell
Cell: a = 4.584 Å
Ir ×4 at 0.0000 0.0000 0.0000; neighbours 4 C at 1.98 Å, 12 Ir at 3.24 Å
C ×4 at 0.2500 0.2500 0.2500; neighbours 4 Ir at 1.98 Å
Volume 24.1 Å³ per formula unit, formation energy 0.685 eV/atom
Same arrangement of atoms: PdC, MoP, ZrC, AgC

### IrC4
Space group P3_121 (No. 152), 15 atoms in the conventional cell
Cell: a = 4.855 Å, c = 5.880 Å
Ir ×3 at 0.3209 0.0000 0.8333; neighbours 8 C at 2.08–2.26 Å, 6 Ir at 3.34–3.46 Å
C ×3 at 0.1551 0.0000 0.3333; neighbours 2 C at 1.49 Å, 2 Ir at 2.26 Å
C ×3 at 0.5824 0.0000 0.3333; neighbours 2 C at 1.51 Å, 2 Ir at 2.08 Å
C ×6 at 0.2882 0.8437 0.1868; neighbours 2 C at 1.49–1.51 Å, 2 Ir at 2.19 Å
Volume 40.0 Å³ per formula unit, formation energy 1.336 eV/atom

### IrC4
Space group P2_1/c (No. 14), 40 atoms in the conventional cell
Cell: a = 4.856 Å, b = 7.458 Å, c = 9.171 Å, β = 91.89 °
Ir ×4 at 0.6235 0.1368 0.9473; neighbours 5 C at 2.03–2.16 Å, 3 Ir at 2.57–3.27 Å
Ir ×4 at 0.1202 0.3734 0.0758; neighbours 6 C at 2.04–2.32 Å, 3 Ir at 2.60–3.27 Å
C ×4 at 0.5574 0.3098 0.7599; neighbours 3 C at 1.42–1.52 Å, 1 Ir at 2.16 Å
C ×4 at 0.0490 0.2034 0.2580; neighbours 3 C at 1.48–1.52 Å, 1 Ir at 2.13 Å
C ×4 at 0.6942 0.8958 0.7073; neighbours 3 C at 1.42–1.48 Å
C ×4 at 0.1948 0.5745 0.2470; neighbours 3 C at 1.48–1.52 Å, 1 Ir at 2.19 Å
C ×4 at 0.2240 0.0311 0.8860; neighbours 2 C at 1.47–1.50 Å, 2 Ir at 2.09–2.15 Å
C ×4 at 0.7272 0.4521 0.1154; neighbours 2 C at 1.43–1.47 Å, 2 Ir at 2.04–2.32 Å
C ×4 at 0.0194 0.1754 0.8904; neighbours 2 C at 1.47–1.52 Å, 2 Ir at 2.03–2.29 Å
C ×4 at 0.5274 0.3046 0.1229; neighbours 2 C at 1.47–1.52 Å, 2 Ir at 2.07–2.10 Å
Volume 41.5 Å³ per formula unit, formation energy 0.705 eV/atom

### Mo2Ir2C
Space group R-3m (No. 166), 15 atoms in the conventional cell
Cell: a = 2.812 Å, c = 28.820 Å
Mo ×6 at 0.6667 0.3333 0.7087; neighbours 3 Ir at 2.75 Å, 9 Mo at 2.81–2.92 Å
Ir ×6 at 0.0000 0.0000 0.8809; neighbours 3 C at 2.13 Å, 3 Mo at 2.75 Å, 9 Ir at 2.81–3.19 Å
C ×3 at 0.6667 0.3333 0.8333; neighbours 6 Ir at 2.13 Å
Volume 65.8 Å³ per formula unit, formation energy 0.472 eV/atom

* * *

Crystal structure (±1.2 kcal/mol per atom)

### Ir2C3N6
Space group C2/m (No. 12), 22 atoms in the conventional cell
Cell: a = 16.036 Å, b = 3.194 Å, c = 5.036 Å, β = 103.75 °
Ir ×4 at 0.1664 0.0000 0.3329; neighbours 6 N at 1.97–2.13 Å
C ×4 at 0.3288 0.0000 0.1662; neighbours 2 N at 1.20–1.27 Å
C ×2 at 0.5000 0.5000 0.5000; neighbours 2 N at 1.22 Å
N ×4 at 0.1547 0.5000 0.0545; neighbours 1 C at 1.20 Å, 2 Ir at 2.10 Å
N ×4 at 0.1977 0.5000 0.6147; neighbours 1 C at 1.27 Å, 3 Ir at 2.12–2.13 Å
N ×4 at 0.0429 0.0000 0.3292; neighbours 1 C at 1.22 Å, 1 Ir at 1.97 Å
Volume 125.3 Å³ per formula unit, formation energy 175 kcal/mol